# Relaxed crystal structures (computed, ±5 kJ/mol per atom)

### LiZr2Os
Space group Fm-3m (No. 225), 16 atoms in the conventional cell
Cell: a = 6.557 Å
Li ×4 at 0.0000 0.0000 0.0000; neighbours 8 Zr at 2.84 Å, 6 Os at 3.28 Å
Zr ×8 at 0.2500 0.7500 0.2500; neighbours 4 Li at 2.84 Å, 4 Os at 2.84 Å, 6 Zr at 3.28 Å
Os ×4 at 0.5000 0.5000 0.5000; neighbours 8 Zr at 2.84 Å, 6 Li at 3.28 Å
Volume 70.5 Å³ per formula unit, formation energy -107 kJ/mol
Same arrangement of atoms: MgNbCo2, IrPdZn2, RbNa2Sb, TiMn2Ga

### LiP3
Space group Cmcm (No. 63), 16 atoms in the conventional cell
Cell: a = 4.977 Å, b = 6.490 Å, c = 9.639 Å
Li ×4 at 0.5000 0.5000 0.0000; neighbours 6 P at 2.64–2.71 Å
P ×8 at 0.5000 0.1122 0.4166; neighbours 2 P at 2.11–2.17 Å, 3 Li at 2.64–2.71 Å
P ×4 at 0.0000 0.4010 0.2500; neighbours 2 P at 2.11 Å
Volume 77.8 Å³ per formula unit, formation energy -55 kJ/mol

### LiP7
Space group I4_1/acd (No. 142), 128 atoms in the conventional cell, origin choice 2
Cell: a = 13.318 Å, c = 14.584 Å
Li ×16 at 0.8706 0.1206 0.6250; neighbours 6 P at 2.65–2.85 Å
P ×32 at 0.6776 0.9533 0.4632; neighbours 3 P at 2.19–2.21 Å, 1 Li at 2.65 Å
P ×32 at 0.6859 0.8061 0.3965; neighbours 3 P at 2.19–2.21 Å
P ×32 at 0.4260 0.4181 0.9232; neighbours 3 P at 2.21–2.26 Å, 1 Li at 2.85 Å
P ×16 at 0.5451 0.5000 0.7500; neighbours 2 P at 2.20 Å, 2 Li at 2.68 Å
Volume 161.7 Å³ per formula unit, formation energy -144 kJ/mol

### LiP5
Space group Pna2_1 (No. 33), 24 atoms in the conventional cell
Cell: a = 9.375 Å, b = 7.967 Å, c = 6.041 Å
Li ×4 at 0.8649 0.1273 0.2348; neighbours 6 P at 2.53–2.86 Å
P ×4 at 0.6111 0.0104 0.1455; neighbours 3 P at 2.24–2.26 Å, 1 Li at 2.61 Å
P ×4 at 0.3934 0.0582 0.2825; neighbours 3 P at 2.23–2.26 Å, 1 Li at 2.54 Å
P ×4 at 0.4460 0.6465 0.0638; neighbours 2 P at 2.19 Å, 2 Li at 2.53–2.67 Å
P ×4 at 0.1059 0.7495 0.2920; neighbours 3 P at 2.20–2.25 Å, 1 Li at 2.86 Å
P ×4 at 0.7104 0.1518 0.5994; neighbours 3 P at 2.19–2.23 Å, 1 Li at 2.64 Å
Volume 112.8 Å³ per formula unit, formation energy -80 kJ/mol